La2Mo3O12 polymorphs (calculated, from a machine-learned potential, ±11 kJ/mol)

1) C2/c, 253.6 Å³ per formula unit, energy above the lowest 1.5 kJ/mol; a = 7.560 Å, b = 11.833 Å, c = 11.951 Å, β = 108.4 °
   La: 8 O at 2.46–2.59 Å
   Mo: 4 O at 1.74–1.82 Å
   O: 1 Mo at 1.74–1.82 Å, 1 to 2 La at 2.46–2.59 Å

2) C2/c, 256.1 Å³ per formula unit, energy above the lowest 0.0 kJ/mol; a = 16.981 Å, b = 11.890 Å, c = 16.048 Å, β = 108.5 °
   La: 8 O at 2.44–2.58 Å
   Mo: 4 O at 1.73–1.83 Å
   O: 1 Mo at 1.73–1.83 Å, 1 to 2 La at 2.44–2.58 Å

Li2MoO3 polymorphs (±7 meV/atom)

A) P-1, 53.0 Å³ per formula unit, relative energy 38 meV/atom
   Li: 6 O at 1.99–2.24 Å
   Mo: 6 O at 1.97–2.14 Å, 1 Mo at 2.38 Å
   O: 2 Mo at 1.97–2.14 Å, 4 Li at 1.99–2.24 Å
B) C2/m, 53.4 Å³ per formula unit, relative energy 42 meV/atom
   Li: 6 O at 1.97–2.25 Å
   Mo: 6 O at 1.98–2.13 Å, 1 Mo at 2.39 Å
   O: 2 Mo at 1.98–2.13 Å, 4 Li at 1.97–2.25 Å
C) C2, 52.5 Å³ per formula unit, relative energy 0 meV/atom
   Li: 6 O at 1.98–2.30 Å
   Mo: 6 O at 1.87–2.17 Å, 1 to 2 Mo at 2.40–2.59 Å
   O: 1 to 3 Mo at 1.87–2.17 Å, 3 to 5 Li at 1.98–2.30 Å
D) P-1, 53.3 Å³ per formula unit, relative energy 25 meV/atom
   Li: 6 O at 1.92–2.29 Å
   Mo: 6 O at 1.87–2.15 Å, 0 to 2 Mo at 2.56–2.61 Å
   O: 3 to 5 Li at 1.92–2.29 Å, 1 to 3 Mo at 1.87–2.15 Å

Li4Mo3O8 polymorphs (±2 kcal/mol)

1) R3m, 149.7 Å³ per formula unit, energy above the lowest 2.2 kcal/mol; a = 5.709 Å, c = 15.912 Å
   Li: 4 to 6 O at 1.76–2.31 Å
   Mo: 6 O at 1.98–2.11 Å, 2 Mo at 2.55 Å
   O: 1 to 3 Li at 1.76–2.31 Å, 2 to 3 Mo at 1.98–2.11 Å
2) R3m, 138.3 Å³ per formula unit, energy above the lowest 0.1 kcal/mol; a = 5.669 Å, c = 14.910 Å
   Li: 6 O at 1.99–2.17 Å
   Mo: 6 O at 1.97–2.14 Å, 2 Mo at 2.54 Å
   O: 3 Li at 1.99–2.17 Å, 2 to 3 Mo at 1.97–2.14 Å
3) R-3m, 149.0 Å³ per formula unit, energy above the lowest 0.0 kcal/mol; a = 5.706 Å, c = 31.710 Å
   Li: 4 to 6 O at 1.81–2.28 Å
   Mo: 6 O at 1.99–2.09 Å, 2 Mo at 2.55 Å
   O: 1 to 3 Li at 1.81–2.28 Å, 2 to 3 Mo at 1.99–2.09 Å

Li2Mo4O13 polymorphs (±12 kJ/mol)

1) P-1, 246.5 Å³ per formula unit, energy above the lowest 0.0 kJ/mol; a = 8.200 Å, b = 8.545 Å, c = 11.368 Å, α = 96.0 °, β = 109.2 °, γ = 96.1 °
   Li: 4 to 6 O at 1.89–2.47 Å
   Mo: 6 O at 1.68–2.58 Å
   O: 1 to 4 Mo at 1.68–2.58 Å, 0 to 2 Li at 1.89–2.47 Å
2) P1, 244.8 Å³ per formula unit, energy above the lowest 141.6 kJ/mol; a = 8.291 Å, b = 8.507 Å, c = 10.615 Å, α = 82.5 °, β = 82.6 °, γ = 85.1 °
   Li: 5 to 6 O at 1.88–2.46 Å
   Mo: 6 O at 1.69–2.53 Å
   O: 1 to 3 Mo at 1.69–2.53 Å, 0 to 2 Li at 1.88–2.46 Å, 0 to 1 O at 1.47 Å
3) P2_1, 246.7 Å³ per formula unit, energy above the lowest 0.8 kJ/mol; a = 8.197 Å, b = 21.199 Å, c = 8.569 Å, β = 96.2 °
   Li: 4 to 6 O at 1.87–2.47 Å
   Mo: 6 O at 1.68–2.57 Å
   O: 1 to 4 Mo at 1.68–2.57 Å, 0 to 2 Li at 1.87–2.47 Å

Relaxed crystal structures (±3 kJ/mol per atom)

### Li2MoO3
Space group P-1 (No. 2), 48 atoms in the conventional cell
Cell: a = 5.760 Å, b = 8.303 Å, c = 10.091 Å, α = 67.77 °, β = 73.93 °, γ = 89.88 °
Li ×2 at 0.1713 0.6649 0.1600; neighbours 6 O at 1.97–2.17 Å
Li ×1 at 0.5000 0.0000 0.5000; neighbours 6 O at 2.05–2.11 Å
Li ×2 at 0.6506 0.1845 0.1550; neighbours 6 O at 2.03–2.24 Å
Li ×1 at 0.0000 0.5000 0.5000; neighbours 6 O at 2.07–2.09 Å
Li ×2 at 0.8255 0.3373 0.3276; neighbours 6 O at 2.02–2.24 Å
Li ×1 at 0.5000 0.0000 0.0000; neighbours 6 O at 1.92–2.22 Å
Li ×1 at 0.0000 0.0000 0.0000; neighbours 6 O at 1.97–2.15 Å
Li ×2 at 0.6636 0.6597 0.6849; neighbours 6 O at 2.04–2.29 Å
Li ×2 at 0.8336 0.8340 0.8409; neighbours 6 O at 2.06–2.16 Å
Li ×1 at 0.5000 0.5000 0.5000; neighbours 6 O at 2.04 Å
Li ×1 at 0.5000 0.5000 0.0000; neighbours 6 O at 2.02–2.11 Å
Mo ×2 at 0.6515 0.6832 0.1728; neighbours 6 O at 1.89–2.12 Å, 2 Mo at 2.56–2.61 Å
Mo ×1 at 0.0000 0.0000 0.5000; neighbours 6 O at 2.06–2.09 Å
Mo ×2 at 0.1927 0.1717 0.6750; neighbours 6 O at 1.99–2.15 Å, 2 Mo at 2.56–2.61 Å
Mo ×1 at 0.0000 0.5000 0.0000; neighbours 6 O at 1.87–2.04 Å
Mo ×2 at 0.6355 0.1699 0.6766; neighbours 6 O at 2.00–2.15 Å, 2 Mo at 2.56 Å
O ×2 at 0.3292 0.5663 0.8396; neighbours 4 Li at 2.02–2.09 Å, 2 Mo at 2.04–2.12 Å
O ×2 at 0.9902 0.2442 0.5155; neighbours 3 Li at 2.07–2.29 Å, 3 Mo at 2.09–2.15 Å
O ×2 at 0.6737 0.9446 0.1459; neighbours 3 Li at 1.92–2.03 Å, 3 Mo at 2.06–2.08 Å
O ×2 at 0.1484 0.4210 0.1524; neighbours 1 Mo at 1.87 Å, 5 Li at 2.06–2.11 Å
O ×2 at 0.8474 0.0999 0.8166; neighbours 2 Mo at 2.03 Å, 4 Li at 2.05–2.22 Å
O ×2 at 0.5029 0.7475 0.4960; neighbours 2 Mo at 1.99 Å, 4 Li at 2.04–2.22 Å
O ×2 at 0.0155 0.2624 0.9850; neighbours 4 Li at 1.97–2.22 Å, 2 Mo at 2.03 Å
O ×2 at 0.6697 0.9335 0.6661; neighbours 2 Mo at 2.01–2.07 Å, 4 Li at 2.07–2.21 Å
O ×2 at 0.3371 0.5840 0.3338; neighbours 2 Mo at 1.99–2.01 Å, 4 Li at 2.04–2.11 Å
O ×2 at 0.4900 0.2532 0.9851; neighbours 1 Mo at 1.89 Å, 5 Li at 2.02–2.11 Å
O ×2 at 0.1727 0.9363 0.6638; neighbours 2 Mo at 2.01–2.06 Å, 4 Li at 2.05–2.24 Å
O ×2 at 0.8243 0.5847 0.3336; neighbours 2 Mo at 1.99–2.04 Å, 4 Li at 2.04–2.17 Å
Volume 53.3 Å³ per formula unit, formation energy -1273 kJ/mol

### Li2Mo4O13
Space group P-1 (No. 2), 57 atoms in the conventional cell
Cell: a = 8.200 Å, b = 8.545 Å, c = 11.368 Å, α = 96.05 °, β = 109.23 °, γ = 96.07 °
Li ×2 at 0.1874 0.0818 0.6321; neighbours 4 O at 1.89–2.04 Å
Li ×2 at 0.2939 0.5138 0.9970; neighbours 6 O at 1.92–2.47 Å
Li ×2 at 0.7744 0.1199 0.6258; neighbours 5 O at 1.91–2.36 Å
Mo ×2 at 0.1118 0.4359 0.6346; neighbours 6 O at 1.69–2.33 Å
Mo ×2 at 0.4956 0.5822 0.3657; neighbours 6 O at 1.68–2.48 Å
Mo ×2 at 0.0404 0.8231 0.0344; neighbours 6 O at 1.71–2.58 Å
Mo ×2 at 0.8563 0.7725 0.6334; neighbours 6 O at 1.69–2.37 Å
Mo ×2 at 0.6437 0.8394 0.0291; neighbours 6 O at 1.71–2.43 Å
Mo ×2 at 0.4676 0.7900 0.6402; neighbours 6 O at 1.71–2.34 Å
O ×2 at 0.9290 0.7787 0.7916; neighbours 2 Mo at 1.69–2.58 Å
O ×2 at 0.8559 0.3276 0.0031; neighbours 1 Mo at 1.71 Å, 1 Li at 1.92 Å
O ×2 at 0.3341 0.1048 0.3890; neighbours 2 Mo at 1.92–1.93 Å, 1 Li at 1.99 Å
O ×2 at 0.8810 0.1432 0.8047; neighbours 1 Mo at 1.71 Å, 1 Li at 1.91 Å
O ×2 at 0.3937 0.7290 0.4214; neighbours 2 Mo at 1.75–2.34 Å, 1 Li at 1.97 Å
O ×2 at 0.6781 0.0787 0.4034; neighbours 1 Mo at 1.72 Å, 2 Li at 1.94–2.36 Å
O ×2 at 0.3287 0.5857 0.6149; neighbours 3 Mo at 1.92–2.17 Å
O ×2 at 0.7229 0.8705 0.1899; neighbours 1 Mo at 1.71 Å, 1 Li at 1.89 Å
O ×2 at 0.1872 0.2938 0.0024; neighbours 2 Mo at 1.91–1.98 Å, 1 Li at 2.00 Å
O ×2 at 0.9633 0.2692 0.6102; neighbours 1 Mo at 1.71 Å, 1 Li at 1.97 Å
O ×2 at 0.7264 0.7065 0.4114; neighbours 3 Mo at 1.95–2.37 Å, 1 Li at 2.04 Å
O ×2 at 0.1501 0.0063 0.9936; neighbours 3 Mo at 1.90–2.22 Å
O ×2 at 0.0370 0.4074 0.4167; neighbours 3 Mo at 1.91–2.33 Å
O ×2 at 0.3770 0.3968 0.4018; neighbours 4 Mo at 1.92–2.48 Å
O ×2 at 0.8025 0.5198 0.2070; neighbours 1 Mo at 1.69 Å, 1 Li at 2.17 Å
O ×2 at 0.4150 0.5667 0.2080; neighbours 1 Mo at 1.68 Å, 1 Li at 2.25 Å
O ×2 at 0.0173 0.0754 0.3973; neighbours 1 Mo at 1.71 Å, 1 Li at 1.95 Å
O ×2 at 0.4514 0.1782 0.1990; neighbours 2 Mo at 1.71–2.43 Å
O ×2 at 0.5079 0.3290 0.0069; neighbours 1 Mo at 1.72 Å, 2 Li at 2.01–2.47 Å
O ×1 at 0.5000 0.0000 0.0000; neighbours 2 Mo at 1.89 Å
Volume 246.5 Å³ per formula unit, formation energy -3802 kJ/mol

### Li4MoO5
Space group P-1 (No. 2), 20 atoms in the conventional cell
Cell: a = 5.023 Å, b = 5.072 Å, c = 7.639 Å, α = 108.43 °, β = 101.97 °, γ = 101.35 °
Li ×2 at 0.4211 0.8094 0.2940; neighbours 6 O at 2.03–2.23 Å
Li ×1 at 0.0000 0.0000 0.5000; neighbours 6 O at 2.03–2.22 Å
Li ×1 at 0.5000 0.0000 0.0000; neighbours 6 O at 2.02–2.12 Å
Li ×2 at 0.2165 0.4026 0.9050; neighbours 6 O at 2.00–2.21 Å
Li ×2 at 0.3108 0.6143 0.6114; neighbours 6 O at 2.00–2.21 Å
Mo ×2 at 0.8953 0.7724 0.7814; neighbours 6 O at 1.81–2.13 Å
O ×2 at 0.5757 0.6088 0.8449; neighbours 1 Mo at 1.89 Å, 5 Li at 2.00–2.12 Å
O ×2 at 0.0494 0.5731 0.3381; neighbours 1 Mo at 1.81 Å, 5 Li at 2.04–2.22 Å
O ×2 at 0.1326 0.8211 0.0411; neighbours 2 Mo at 2.00–2.13 Å, 4 Li at 2.02–2.21 Å
O ×2 at 0.2230 0.9884 0.7521; neighbours 1 Mo at 1.89 Å, 5 Li at 2.03–2.08 Å
O ×2 at 0.3319 0.1885 0.4264; neighbours 1 Mo at 1.84 Å, 5 Li at 2.00–2.23 Å
Volume 86.6 Å³ per formula unit, formation energy -2200 kJ/mol

Li4MoO5 polymorphs (±7 meV/atom)

A) P-1, 86.6 Å³ per formula unit, energy above the lowest 0 meV/atom; a = 5.023 Å, b = 5.072 Å, c = 7.639 Å, α = 108.4 °, β = 102.0 °, γ = 101.3 °
   Li: 6 O at 2.00–2.23 Å
   Mo: 6 O at 1.81–2.13 Å
   O: 1 to 2 Mo at 1.81–2.13 Å, 4 to 5 Li at 2.00–2.23 Å
B) I4, 87.2 Å³ per formula unit, energy above the lowest 23 meV/atom; a = 6.448 Å, c = 4.193 Å
   Li: 6 O at 1.96–2.19 Å
   Mo: 6 O at 1.81–2.38 Å
   O: 1 to 2 Mo at 1.81–2.38 Å, 4 to 5 Li at 1.96–2.19 Å
C) P1, 104.6 Å³ per formula unit, energy above the lowest 318 meV/atom; a = 5.442 Å, b = 5.667 Å, c = 6.826 Å, α = 85.5 °, β = 85.9 °, γ = 87.9 °
   Li: 4 to 6 O at 1.88–2.37 Å
   Mo: 4 O at 1.75–1.90 Å
   O: 0 to 1 Mo at 1.75–1.90 Å, 2 to 5 Li at 1.88–2.37 Å, 0 to 1 O at 1.52 Å

Relaxed crystal structure (±0.03 eV per atom)

### Li2MoO4
Space group R-3 (No. 148), 126 atoms in the conventional cell
Cell: a = 14.260 Å, c = 9.523 Å
Li ×18 at 0.8096 0.7866 0.4151; neighbours 4 O at 1.92–1.97 Å
Li ×18 at 0.1220 0.6476 0.5808; neighbours 4 O at 1.94–1.98 Å
Mo ×18 at 0.8041 0.7851 0.7505; neighbours 4 O at 1.76 Å
O ×18 at 0.8743 0.7853 0.5971; neighbours 1 Mo at 1.77 Å, 2 Li at 1.97 Å
O ×18 at 0.5473 0.7542 0.5711; neighbours 1 Mo at 1.77 Å, 2 Li at 1.94–1.98 Å
O ×18 at 0.8891 0.7906 0.2499; neighbours 1 Mo at 1.76 Å, 2 Li at 1.92 Å
O ×18 at 0.3381 0.3320 0.5820; neighbours 1 Mo at 1.76 Å, 2 Li at 1.93 Å
Volume 93.2 Å³ per formula unit, formation energy -15.88 eV per formula unit

MgMo4O8 polymorphs (±7 meV/atom)

1) C2/m, 153.3 Å³ per formula unit, relative energy 135 meV/atom
   Mg: 6 O at 1.93–2.05 Å
   Mo: 6 O at 2.01–2.31 Å, 4 Mo at 2.48–2.86 Å
   O: 0 to 2 Mg at 1.93–2.05 Å, 3 Mo at 2.01–2.31 Å

2) P1, 147.8 Å³ per formula unit, relative energy 0 meV/atom
   Mg: 6 O at 2.12–2.16 Å
   Mo: 6 O at 1.99–2.14 Å, 3 to 4 Mo at 2.49–2.88 Å
   O: 3 Mo at 1.99–2.14 Å, 0 to 1 Mg at 2.12–2.16 Å

3) Cm, 152.0 Å³ per formula unit, relative energy 118 meV/atom
   Mg: 5 O at 2.01–2.17 Å
   Mo: 6 O at 1.88–2.27 Å, 2 to 4 Mo at 2.56–2.80 Å
   O: 3 Mo at 1.88–2.27 Å, 0 to 2 Mg at 2.01–2.17 Å

4) I4/m, 137.5 Å³ per formula unit, relative energy 9 meV/atom
   Mg: 4 O at 2.01 Å
   Mo: 6 O at 2.01–2.09 Å, 4 Mo at 2.56–2.89 Å
   O: 3 Mo at 2.01–2.09 Å, 0 to 1 Mg at 2.01 Å

5) P1, 152.8 Å³ per formula unit, relative energy 190 meV/atom
   Mg: 4 O at 1.92–2.03 Å
   Mo: 6 O at 1.99–2.17 Å, 4 Mo at 2.52–2.84 Å
   O: 2 to 4 Mo at 1.99–2.17 Å, 0 to 2 Mg at 1.92–2.03 Å

6) P-1, 138.7 Å³ per formula unit, relative energy 69 meV/atom
   Mg: 6 O at 1.97–2.06 Å
   Mo: 6 O at 1.98–2.18 Å, 1 Mo at 2.45–2.49 Å
   O: 0 to 1 Mg at 1.97–2.06 Å, 3 Mo at 1.98–2.18 Å

Mg2Mo3O8 polymorphs (±2 kcal/mol)

A) Cm, 141.8 Å³ per formula unit, relative energy 19.5 kcal/mol; a = 10.798 Å, b = 5.629 Å, c = 4.887 Å, β = 107.3 °
   Mg: 6 O at 1.97–2.54 Å
   Mo: 6 O at 1.95–2.10 Å, 2 Mo at 2.58–2.61 Å
   O: 2 to 3 Mo at 1.95–2.10 Å, 1 to 2 Mg at 1.97–2.54 Å
B) P6_3mc, 146.4 Å³ per formula unit, relative energy 0.0 kcal/mol; a = 5.738 Å, c = 10.271 Å
   Mg: 4 to 6 O at 1.89–2.17 Å
   Mo: 6 O at 1.99–2.07 Å, 2 Mo at 2.60 Å
   O: 2 to 3 Mo at 1.99–2.07 Å, 0 to 2 Mg at 1.89–2.17 Å